# Crystal structures (calculated, ±0.05 eV/atom)

### MgMn2H2O4
Space group Pm (No. 6), 9 atoms in the conventional cell
Cell: a = 5.341 Å, b = 3.067 Å, c = 6.177 Å, β = 98.22 °
Mg ×1; neighbours 4 O at 1.96–1.99 Å
Mn ×1; neighbours 5 O at 2.05–2.22 Å
Mn ×1; neighbours 5 O at 2.08–2.17 Å
H ×1; neighbours 1 O at 0.97 Å
H ×1; neighbours 1 O at 0.97 Å
O ×1; neighbours 1 H at 0.97 Å, 1 Mg at 1.99 Å, 2 Mn at 2.16 Å
O ×1; neighbours 1 Mg at 1.96 Å, 3 Mn at 2.05–2.08 Å
O ×1; neighbours 2 Mg at 1.98 Å, 2 Mn at 2.19 Å
O ×1; neighbours 1 H at 0.97 Å, 3 Mn at 2.17–2.22 Å
Volume 100.1 Å³ per formula unit, formation energy -1.801 eV/atom

### MgMn3HO6
Space group Cm (No. 8), 22 atoms in the conventional cell
Cell: a = 17.061 Å, b = 2.819 Å, c = 5.171 Å, β = 102.06 °
Mg ×2; neighbours 6 O at 2.01–2.10 Å
Mn ×2; neighbours 6 O at 1.93–2.37 Å, 2 Mn at 2.82 Å
Mn ×2; neighbours 5 O at 1.89–2.41 Å, 2 Mn at 2.82 Å
Mn ×2; neighbours 5 O at 1.87–2.12 Å, 2 Mn at 2.82 Å
H ×2; neighbours 1 O at 0.97 Å
O ×2; neighbours 2 Mn at 1.94 Å, 2 Mg at 2.10 Å
O ×2; neighbours 2 Mn at 1.93 Å, 2 Mg at 2.06 Å
O ×2; neighbours 3 Mn at 1.87–2.37 Å, 1 Mg at 2.04 Å
O ×2; neighbours 3 Mn at 1.90–2.26 Å, 1 Mg at 2.01 Å
O ×2; neighbours 1 H at 0.97 Å, 3 Mn at 1.96–2.41 Å
O ×2; neighbours 3 Mn at 1.89–2.12 Å
Volume 121.6 Å³ per formula unit, formation energy -2.003 eV/atom

### MgMn4H4O8
Space group P-1 (No. 2), 17 atoms in the conventional cell
Cell: a = 5.017 Å, b = 5.664 Å, c = 5.951 Å, α = 113.59 °, β = 93.08 °, γ = 91.95 °
Mg ×1; neighbours 6 O at 1.97–2.17 Å
Mn ×2; neighbours 6 O at 2.04–2.62 Å
Mn ×2; neighbours 6 O at 1.90–2.43 Å
H ×2; neighbours 1 O at 0.98 Å
H ×2; neighbours 1 O at 0.98 Å
O ×2; neighbours 1 H at 0.98 Å, 3 Mn at 2.02–2.62 Å, 1 Mg at 2.17 Å
O ×2; neighbours 1 H at 0.98 Å, 3 Mn at 1.98–2.43 Å
O ×2; neighbours 3 Mn at 1.90–2.27 Å, 1 Mg at 1.97 Å
O ×2; neighbours 3 Mn at 1.90–2.26 Å, 1 Mg at 2.00 Å
Volume 154.5 Å³ per formula unit, formation energy -1.775 eV/atom

### MgMn2H4P2O10
Space group P1 (No. 1), 19 atoms in the conventional cell
Cell: a = 5.276 Å, b = 5.509 Å, c = 7.598 Å, α = 103.86 °, β = 109.15 °, γ = 98.76 °
Mg ×1; neighbours 6 O at 2.05–2.13 Å
Mn ×1; neighbours 5 O at 2.03–2.16 Å
Mn ×1; neighbours 6 O at 2.08–2.41 Å
P ×1; neighbours 4 O at 1.50–1.57 Å
P ×1; neighbours 4 O at 1.53–1.55 Å
H ×1; neighbours 1 O at 1.00 Å
H ×1; neighbours 1 O at 0.98 Å
H ×1; neighbours 1 O at 0.97 Å
H ×1; neighbours 1 O at 1.02 Å
O ×1; neighbours 1 P at 1.55 Å, 1 Mg at 2.11 Å, 1 Mn at 2.15 Å
O ×1; neighbours 1 P at 1.50 Å, 1 Mn at 2.03 Å
O ×1; neighbours 1 P at 1.55 Å, 1 Mg at 2.10 Å, 1 Mn at 2.17 Å
O ×1; neighbours 1 P at 1.54 Å, 1 Mg at 2.13 Å, 1 Mn at 2.14 Å
O ×1; neighbours 1 P at 1.54 Å, 1 Mn at 2.10 Å
O ×1; neighbours 1 P at 1.57 Å, 1 Mg at 2.12 Å, 1 Mn at 2.17 Å
O ×1; neighbours 1 P at 1.53 Å, 1 Mg at 2.05 Å, 1 Mn at 2.14 Å
O ×1; neighbours 1 P at 1.53 Å, 1 Mn at 2.08 Å
O ×1; neighbours 2 H at 0.97–1.02 Å, 1 Mg at 2.06 Å, 1 Mn at 2.41 Å
O ×1; neighbours 2 H at 0.98–1.00 Å, 2 Mn at 2.16–2.26 Å
Volume 196.0 Å³ per formula unit, formation energy -2.139 eV/atom